## Relaxed crystal structures (computed, ±1.5 kcal/mol per atom)

### MgTh3
Space group I4/mmm (No. 139), 8 atoms in the conventional cell
Cell: a = 4.930 Å, c = 9.983 Å
Th ×2 at 0.0000 0.0000 0.5000; neighbours 4 Mg at 3.49 Å, 12 Th at 3.51–4.93 Å
Th ×4 at 0.0000 0.5000 0.2500; neighbours 14 Th at 3.49–4.99 Å, 4 Mg at 3.51 Å
Mg ×2 at 0.5000 0.5000 0.5000; neighbours 12 Th at 3.49–3.51 Å
Volume 121.3 Å³ per formula unit, formation energy 3 kcal/mol
Same arrangement of atoms: Pu3Sc, Ac3Zn, Th3Ni, U3Zn

### Mg2Th
Space group Fd-3m (No. 227), 24 atoms in the conventional cell, origin choice 2
Cell: a = 8.514 Å
Th ×8 at 0.8750 0.3750 0.3750; neighbours 12 Mg at 3.53 Å, 4 Th at 3.69 Å
Mg ×16 at 0.5000 0.0000 0.0000; neighbours 6 Mg at 3.01 Å, 6 Th at 3.53 Å
Volume 77.1 Å³ per formula unit, formation energy -3 kcal/mol
Same arrangement of atoms: ZrCr2, HoFe2, CeNi2, UOs2

### Mg2Th
Space group P6_3/mmc (No. 194), 24 atoms in the conventional cell
Cell: a = 6.056 Å, c = 19.451 Å
Th ×4 at 0.3333 0.6667 0.8418; neighbours 12 Mg at 3.52–3.55 Å, 4 Th at 3.57–3.74 Å
Th ×4 at 0.0000 0.0000 0.0902; neighbours 12 Mg at 3.50–3.57 Å, 4 Th at 3.51–3.74 Å
Mg ×6 at 0.5000 0.5000 0.5000; neighbours 6 Mg at 3.02 Å, 6 Th at 3.50–3.54 Å
Mg ×6 at 0.8386 0.1614 0.7500; neighbours 6 Mg at 2.93–3.12 Å, 6 Th at 3.52–3.54 Å
Mg ×4 at 0.6667 0.3333 0.8737; neighbours 6 Mg at 3.01 Å, 6 Th at 3.55–3.57 Å
Volume 77.2 Å³ per formula unit, formation energy -2 kcal/mol
Same arrangement of atoms: NbCr2, TiCr2, TaZn2, TaCo2

### Mg15Ti
Space group P-6m2 (No. 187), 16 atoms in the conventional cell
Cell: a = 6.354 Å, c = 10.143 Å
Mg ×1 at 0.6667 0.3333 0.5000; neighbours 12 Mg at 3.15–3.18 Å
Mg ×3 at 0.6694 0.8347 0.0000; neighbours 10 Mg at 3.09–3.20 Å, 2 Ti at 3.18 Å
Mg ×3 at 0.6675 0.8337 0.5000; neighbours 12 Mg at 3.15–3.19 Å
Mg ×6 at 0.8296 0.6592 0.7554; neighbours 1 Ti at 3.06 Å, 11 Mg at 3.09–3.25 Å
Mg ×2 at 0.3333 0.6667 0.7520; neighbours 12 Mg at 3.12–3.18 Å
Ti ×1 at 0.6667 0.3333 0.0000; neighbours 12 Mg at 3.06–3.18 Å
Volume 354.7 Å³ per formula unit, formation energy 15 kcal/mol
Same arrangement of atoms: Mg15W, Mg15Cr, Mg15V, BaMg15